## Lowest-energy products of mixtures of solids, 0 K (computed)

CaCl2 + RhCl3: no products of lower energy found
Bi2S3 + 2 Ga ⟶ 2 Bi + Ga2S3   -66 ± 6 kcal/mol
Cs2O + 3 As2O5 ⟶ 2 CsAs3O8   -144 ± 9 kcal/mol

* * *

## Crystal structure (±0.03 eV per atom)

Ca3C3Cl2
Space group Cmcm (No. 63), 32 atoms in the conventional cell
Cell: a = 3.818 Å, b = 13.326 Å, c = 11.484 Å
Ca ×8; neighbours 3 C at 2.47–2.56 Å, 3 Cl at 2.75–2.91 Å
Ca ×4; neighbours 6 C at 2.50–2.76 Å, 4 Cl at 2.77–3.30 Å
C ×8; neighbours 1 C at 1.33 Å, 5 Ca at 2.47–2.76 Å
C ×4; neighbours 2 C at 1.33 Å, 2 Ca at 2.50 Å
Cl ×4; neighbours 4 Ca at 2.75–2.77 Å
Cl ×4; neighbours 6 Ca at 2.91–3.30 Å
Volume 146.1 Å³ per formula unit, formation energy -9.81 eV per formula unit

* * *

## Lowest-energy products of mixtures of solids, 0 K

CoCl2 + WCl4: no products of lower energy found

Li3N + LuN: no products of lower energy found

ZrS2 + Tm2S3: no products of lower energy found

SmN + Mn3N2: no products of lower energy found

GeSe2 + 2 Ca = Ge + 2 CaSe
Formation energies (kJ/mol): GeSe2 -93.68; Ca 0.00; Ge 0.00; CaSe -446.57.
ΔE = 1×(0.00) + 2×(-446.57) − 1×(-93.68) − 2×(0.00) ≈ -799 ± 18 kJ/mol

YbCl3 + SiCl4: no products of lower energy found

* * *

## Crystal structures (±5 kJ/mol per atom)

CoH22N7Cl4O8
Space group P1 (No. 1), 42 atoms in the conventional cell
Cell: a = 6.631 Å, b = 8.013 Å, c = 9.413 Å, α = 71.65 °, β = 72.70 °, γ = 65.85 °
Co ×1 at 0.0356 0.1179 0.7943; neighbours 3 N at 1.84–2.05 Å, 1 O at 2.05 Å
H ×1 at 0.3484 0.5439 0.5430; neighbours 1 N at 1.02 Å
H ×1 at 0.5588 0.5406 0.3902; neighbours 1 N at 1.04 Å
H ×1 at 0.5781 0.3523 0.5348; neighbours 1 N at 1.02 Å
H ×1 at 0.5920 0.5429 0.5609; neighbours 1 N at 1.02 Å
H ×1 at 0.4258 0.1055 0.7864; neighbours 1 N at 1.02 Å
H ×1 at 0.0586 0.3744 0.8888; neighbours 1 N at 1.02 Å
H ×1 at 0.9695 0.8346 0.7999; neighbours 1 N at 1.02 Å
H ×1 at 0.7366 0.9687 0.8887; neighbours 1 N at 1.01 Å
H ×1 at 0.4473 0.8965 0.7689; neighbours 1 N at 1.02 Å
H ×1 at 0.8293 0.4631 0.8162; neighbours 1 N at 1.02 Å
H ×1 at 0.1973 0.0188 0.0696; neighbours 1 N at 1.02 Å
H ×1 at 0.8236 0.3444 0.9910; neighbours 1 N at 1.01 Å
H ×1 at 0.1423 0.9244 0.2496; neighbours 1 N at 1.01 Å
H ×1 at 0.0473 0.1494 0.1932; neighbours 1 N at 1.02 Å
H ×1 at 0.2305 0.5322 0.0315; neighbours 1 N at 1.03 Å
H ×1 at 0.5574 0.1334 0.1091; neighbours 1 N at 1.03 Å
H ×1 at 0.0543 0.7550 0.0244; neighbours 1 N at 1.04 Å
H ×1 at 0.6316 0.9032 0.1841; neighbours 1 N at 1.03 Å
H ×1 at 0.8036 0.0204 0.1752; neighbours 1 N at 1.05 Å
H ×1 at 0.2689 0.6594 0.1236; neighbours 1 N at 1.03 Å
H ×1 at 0.0432 0.5904 0.1878; neighbours 1 N at 1.02 Å
H ×1 at 0.5544 0.0517 0.2971; neighbours 1 N at 1.02 Å
N ×1 at 0.3400 0.0234 0.7903; neighbours 2 H at 1.02 Å, 1 Co at 1.84 Å
N ×1 at 0.9215 0.3487 0.8850; neighbours 3 H at 1.01 Å, 1 Co at 2.05 Å
N ×1 at 0.9066 0.9337 0.8632; neighbours 2 H at 1.01 Å, 1 Co at 1.85 Å
N ×1 at 0.5197 0.4948 0.5075; neighbours 4 H at 1.02–1.04 Å
N ×1 at 0.0739 0.0290 0.1646; neighbours 3 H at 1.01 Å
N ×1 at 0.1476 0.6356 0.0932; neighbours 4 H at 1.02–1.04 Å
N ×1 at 0.6363 0.0274 0.1914; neighbours 4 H at 1.02–1.05 Å
Cl ×1 at 0.8435 0.7669 0.5439; neighbours 4 O at 1.43–1.46 Å
Cl ×1 at 0.5897 0.6614 0.1493
Cl ×1 at 0.4349 0.3317 0.8963
Cl ×1 at 0.1334 0.2444 0.4423; neighbours 4 O at 1.43–1.48 Å
O ×1 at 0.8985 0.7099 0.4028; neighbours 1 Cl at 1.44 Å
O ×1 at 0.3103 0.3188 0.4043; neighbours 1 Cl at 1.43 Å
O ×1 at 0.9967 0.3311 0.3281; neighbours 1 Cl at 1.43 Å
O ×1 at 0.2243 0.0453 0.4614; neighbours 1 Cl at 1.43 Å
O ×1 at 0.0411 0.6907 0.6113; neighbours 1 Cl at 1.44 Å
O ×1 at 0.7573 0.9670 0.5180; neighbours 1 Cl at 1.43 Å
O ×1 at 0.6742 0.6921 0.6493; neighbours 1 Cl at 1.46 Å
O ×1 at 0.9836 0.2925 0.5863; neighbours 1 Cl at 1.48 Å, 1 Co at 2.05 Å
Volume 424.9 Å³ per formula unit, formation energy -1442 kJ/mol

CoH15N6Cl2O2
Space group Cc (No. 9), 104 atoms in the conventional cell
Cell: a = 10.047 Å, b = 8.674 Å, c = 10.717 Å, β = 96.14 °
Co ×4 at 0.4998 0.2093 0.2498; neighbours 6 N at 1.91–1.98 Å
H ×4 at 0.4298 0.3094 0.0326; neighbours 1 N at 1.02 Å
H ×4 at 0.5683 0.3090 0.4679; neighbours 1 N at 1.02 Å
H ×4 at 0.7778 0.8099 0.3056; neighbours 1 N at 1.02 Å
H ×4 at 0.2422 0.8009 0.2470; neighbours 1 N at 1.02 Å
H ×4 at 0.2510 0.2046 0.1765; neighbours 1 N at 1.02 Å
H ×4 at 0.7357 0.1350 0.3195; neighbours 1 N at 1.02 Å
H ×4 at 0.2842 0.1223 0.3141; neighbours 1 N at 1.02 Å
H ×4 at 0.7153 0.1427 0.1653; neighbours 1 N at 1.02 Å
H ×4 at 0.4043 0.1231 0.0348; neighbours 1 N at 1.02 Å
H ×4 at 0.5892 0.1220 0.4667; neighbours 1 N at 1.02 Å
H ×4 at 0.5557 0.1913 0.0256; neighbours 1 N at 1.02 Å
H ×4 at 0.4391 0.1947 0.4723; neighbours 1 N at 1.02 Å
H ×4 at 0.0393 0.9862 0.3284; neighbours 1 N at 1.02 Å
H ×4 at 0.9185 0.9845 0.2107; neighbours 1 N at 1.02 Å
H ×4 at 0.0728 0.9684 0.1808; neighbours 1 N at 1.02 Å
N ×4 at 0.3074 0.2140 0.2607; neighbours 3 H at 1.02 Å, 1 Co at 1.95 Å
N ×4 at 0.6934 0.1980 0.2448; neighbours 3 H at 1.02 Å, 1 Co at 1.95 Å
N ×4 at 0.5079 0.4370 0.2439; neighbours 3 H at 1.02 Å, 1 Co at 1.98 Å
N ×4 at 0.4701 0.2077 0.0669; neighbours 3 H at 1.02 Å, 1 Co at 1.95 Å
N ×4 at 0.5262 0.2083 0.4329; neighbours 3 H at 1.02 Å, 1 Co at 1.95 Å
N ×4 at 0.4944 0.9891 0.2502; neighbours 2 O at 1.23 Å, 1 Co at 1.91 Å
Cl ×4 at 0.7907 0.9747 0.4860
Cl ×4 at 0.2025 0.9788 0.0170
O ×4 at 0.4192 0.9211 0.3160; neighbours 1 N at 1.24 Å
O ×4 at 0.5664 0.9159 0.1853; neighbours 1 N at 1.23 Å
Volume 232.2 Å³ per formula unit, formation energy -1275 kJ/mol

CoH17N5S2ClO4
Space group Pnma (No. 62), 120 atoms in the conventional cell
Cell: a = 12.719 Å, b = 7.969 Å, c = 10.230 Å
Co ×4 at 0.6632 0.7500 0.7477; neighbours 5 N at 1.96–1.98 Å, 1 S at 2.28 Å
H ×8 at 0.5934 0.6470 0.9689; neighbours 1 N at 1.02 Å
H ×4 at 0.7021 0.7500 0.9892; neighbours 1 N at 1.02 Å
H ×8 at 0.5862 0.4679 0.6826; neighbours 1 N at 1.02 Å
H ×8 at 0.5097 0.5565 0.7933; neighbours 1 N at 1.02 Å
H ×8 at 0.5068 0.6164 0.6397; neighbours 1 N at 1.02 Å
H ×8 at 0.7277 0.4605 0.8022; neighbours 1 N at 1.02 Å
H ×8 at 0.8139 0.5477 0.7053; neighbours 1 N at 1.02 Å
H ×8 at 0.8108 0.5976 0.8614; neighbours 1 N at 1.02 Å
H ×4 at 0.5883 0.7500 0.3213; neighbours 1 O at 0.97 Å
H ×4 at 0.5105 0.7500 0.2077; neighbours 1 O at 0.97 Å
S ×4 at 0.6965 0.7500 0.5285; neighbours 1 S at 2.05 Å, 1 Co at 2.28 Å
S ×4 at 0.8554 0.7500 0.4974; neighbours 3 O at 1.46 Å, 1 S at 2.05 Å
N ×4 at 0.6335 0.7500 0.9373; neighbours 3 H at 1.02 Å, 1 Co at 1.98 Å
N ×8 at 0.5557 0.5794 0.7137; neighbours 3 H at 1.02 Å, 1 Co at 1.96 Å
N ×8 at 0.7649 0.5709 0.7821; neighbours 3 H at 1.02 Å, 1 Co at 1.96 Å
Cl ×4 at 0.9011 0.7500 0.0192
O ×4 at 0.8636 0.7500 0.3542; neighbours 1 S at 1.47 Å
O ×8 at 0.9015 0.5985 0.5542; neighbours 1 S at 1.46 Å
O ×4 at 0.5850 0.7500 0.2271; neighbours 2 H at 0.97 Å
Volume 259.2 Å³ per formula unit, formation energy -1935 kJ/mol

Co2Pt3H36N12Cl12
Space group P-1 (No. 2), 65 atoms in the conventional cell
Cell: a = 7.682 Å, b = 7.786 Å, c = 12.449 Å, α = 89.59 °, β = 83.17 °, γ = 88.40 °
Co ×1 at 0.5000 0.5000 0.0000; neighbours 6 N at 1.95 Å
Co ×1 at 0.0000 0.0000 0.5000; neighbours 6 N at 1.96 Å
H ×2 at 0.7023 0.5257 0.8233; neighbours 1 N at 1.02 Å
H ×2 at 0.7304 0.6879 0.9018; neighbours 1 N at 1.02 Å
H ×2 at 0.8199 0.4995 0.9225; neighbours 1 N at 1.02 Å
H ×2 at 0.7282 0.2694 0.0315; neighbours 1 N at 1.02 Å
H ×2 at 0.7266 0.4146 0.1251; neighbours 1 N at 1.02 Å
H ×2 at 0.5762 0.2728 0.1357; neighbours 1 N at 1.02 Å
H ×2 at 0.6619 0.7347 0.0821; neighbours 1 N at 1.02 Å
H ×2 at 0.4551 0.7951 0.0863; neighbours 1 N at 1.02 Å
H ×2 at 0.5184 0.6571 0.1744; neighbours 1 N at 1.02 Å
H ×2 at 0.7238 0.1764 0.5550; neighbours 1 N at 1.02 Å
H ×2 at 0.7160 0.1099 0.4324; neighbours 1 N at 1.02 Å
H ×2 at 0.6704 0.9787 0.5337; neighbours 1 N at 1.02 Å
H ×2 at 0.0658 0.0990 0.6851; neighbours 1 N at 1.02 Å
H ×2 at 0.8647 0.0335 0.6985; neighbours 1 N at 1.02 Å
H ×2 at 0.0281 0.8941 0.6888; neighbours 1 N at 1.02 Å
H ×2 at 0.0281 0.6793 0.5288; neighbours 1 N at 1.02 Å
H ×2 at 0.8289 0.7428 0.5726; neighbours 1 N at 1.02 Å
H ×2 at 0.8819 0.7162 0.4443; neighbours 1 N at 1.02 Å
Pt ×2 at 0.4561 0.5115 0.6570; neighbours 4 Cl at 2.30 Å
Pt ×1 at 0.0000 0.0000 0.0000; neighbours 4 Cl at 2.30 Å
N ×2 at 0.7087 0.5591 0.9019; neighbours 3 H at 1.02 Å, 1 Co at 1.96 Å
N ×2 at 0.6471 0.3491 0.0807; neighbours 3 H at 1.02 Å, 1 Co at 1.96 Å
N ×2 at 0.5368 0.6915 0.0945; neighbours 3 H at 1.02 Å, 1 Co at 1.95 Å
N ×2 at 0.7534 0.0730 0.5053; neighbours 3 H at 1.02 Å, 1 Co at 1.96 Å
N ×2 at 0.9866 0.0088 0.6589; neighbours 3 H at 1.02 Å, 1 Co at 1.97 Å
N ×2 at 0.9287 0.7607 0.5120; neighbours 3 H at 1.02 Å, 1 Co at 1.96 Å
Cl ×2 at 0.5341 0.7926 0.6784; neighbours 1 Pt at 2.31 Å
Cl ×2 at 0.7470 0.4262 0.6451; neighbours 1 Pt at 2.30 Å
Cl ×2 at 0.3802 0.2292 0.6460; neighbours 1 Pt at 2.30 Å
Cl ×2 at 0.1639 0.5924 0.6856; neighbours 1 Pt at 2.30 Å
Cl ×2 at 0.7492 0.9763 0.9169; neighbours 1 Pt at 2.30 Å
Cl ×2 at 0.9620 0.7342 0.0807; neighbours 1 Pt at 2.30 Å
Volume 739.0 Å³ per formula unit, formation energy -3392 kJ/mol

ZnCoH18N6Cl5
Space group Pnma (No. 62), 124 atoms in the conventional cell
Cell: a = 21.106 Å, b = 7.643 Å, c = 7.989 Å
Zn ×4 at 0.5900 0.2500 0.8588; neighbours 4 Cl at 2.23–2.33 Å
Co ×4 at 0.8589 0.2500 0.8800; neighbours 6 N at 1.95–1.97 Å
H ×4 at 0.7547 0.2500 0.7266; neighbours 1 N at 1.02 Å
H ×8 at 0.8071 0.1438 0.6122; neighbours 1 N at 1.02 Å
H ×8 at 0.8827 0.9644 0.7321; neighbours 1 N at 1.02 Å
H ×8 at 0.9409 0.0095 0.8567; neighbours 1 N at 1.02 Å
H ×8 at 0.9367 0.1064 0.6746; neighbours 1 N at 1.02 Å
H ×8 at 0.7634 0.1148 0.0209; neighbours 1 N at 1.02 Å
H ×8 at 0.8268 0.0188 0.0881; neighbours 1 N at 1.02 Å
H ×8 at 0.7987 0.9663 0.9024; neighbours 1 N at 1.03 Å
H ×8 at 0.9095 0.3550 0.1515; neighbours 1 N at 1.02 Å
H ×4 at 0.9619 0.2500 0.0368; neighbours 1 N at 1.02 Å
N ×4 at 0.8007 0.2500 0.6879; neighbours 3 H at 1.02 Å, 1 Co at 1.96 Å
N ×8 at 0.9103 0.0655 0.7743; neighbours 3 H at 1.02 Å, 1 Co at 1.97 Å
N ×8 at 0.8065 0.0689 0.9826; neighbours 3 H at 1.02 Å, 1 Co at 1.95 Å
N ×4 at 0.9156 0.2500 0.0743; neighbours 3 H at 1.02 Å, 1 Co at 1.96 Å
Cl ×4 at 0.5579 0.2500 0.5792; neighbours 1 Zn at 2.33 Å
Cl ×8 at 0.6516 0.0068 0.8685; neighbours 1 Zn at 2.27 Å
Cl ×4 at 0.5070 0.2500 0.0321; neighbours 1 Zn at 2.23 Å
Cl ×4 at 0.6974 0.2500 0.2244
Volume 322.2 Å³ per formula unit, formation energy -1914 kJ/mol

CoH4Cl2O2
Space group C2/m (No. 12), 18 atoms in the conventional cell
Cell: a = 7.203 Å, b = 8.487 Å, c = 3.553 Å, β = 97.74 °
Co ×2 at 0.5000 0.5000 0.0000; neighbours 2 O at 2.03 Å, 4 Cl at 2.45–2.47 Å
H ×8 at 0.9143 0.6938 0.8387; neighbours 1 O at 0.97 Å
Cl ×4 at 0.7386 0.5000 0.5601; neighbours 2 Co at 2.45–2.47 Å
O ×4 at 0.0000 0.2389 0.0000; neighbours 2 H at 0.97 Å, 1 Co at 2.03 Å
Volume 107.6 Å³ per formula unit, formation energy -980 kJ/mol

CoH8Se2Cl2O8
Space group P2_1/c (No. 14), 42 atoms in the conventional cell
Cell: a = 5.117 Å, b = 14.480 Å, c = 6.350 Å, β = 92.68 °
Co ×2 at 0.5000 0.5000 0.5000; neighbours 4 O at 2.07–2.11 Å, 2 Cl at 2.41 Å
H ×4 at 0.4118 0.8075 0.8017; neighbours 1 O at 0.99 Å
H ×4 at 0.7897 0.7341 0.6833; neighbours 1 O at 0.98 Å
H ×4 at 0.0744 0.4147 0.6435; neighbours 1 O at 0.97 Å
H ×4 at 0.2578 0.4383 0.8398; neighbours 1 O at 0.97 Å
Se ×4 at 0.2029 0.6727 0.7227; neighbours 3 O at 1.66–1.76 Å
Cl ×4 at 0.7313 0.5560 0.8143; neighbours 1 Co at 2.41 Å
O ×4 at 0.4438 0.7585 0.6983; neighbours 1 H at 0.99 Å, 1 Se at 1.76 Å
O ×4 at 0.2594 0.6185 0.4986; neighbours 1 Se at 1.66 Å, 1 Co at 2.11 Å
O ×4 at 0.9610 0.7480 0.6272; neighbours 1 H at 0.98 Å, 1 Se at 1.74 Å
O ×4 at 0.2552 0.4266 0.6888; neighbours 2 H at 0.97 Å, 1 Co at 2.07 Å
Volume 235.0 Å³ per formula unit, formation energy -2116 kJ/mol

CoHgN6Cl5
Space group P2_1/c (No. 14), 52 atoms in the conventional cell
Cell: a = 10.075 Å, b = 7.031 Å, c = 15.989 Å, β = 92.47 °
Co ×4 at 0.6232 0.6923 0.3514; neighbours 3 N at 1.81–2.14 Å, 4 Cl at 2.19–2.99 Å
Hg ×4 at 0.8189 0.5074 0.2015; neighbours 1 N at 2.04 Å, 3 Cl at 2.27–3.10 Å
N ×4 at 0.7080 0.7144 0.2546; neighbours 1 Cl at 1.71 Å, 1 Co at 1.81 Å, 1 Hg at 2.04 Å
N ×4 at 0.9924 0.3062 0.4247; neighbours 1 N at 1.10 Å
N ×4 at 0.5690 0.2615 0.8447; neighbours 1 N at 1.10 Å
N ×4 at 0.5881 0.3921 0.3444; neighbours 1 N at 1.10 Å, 1 Co at 2.14 Å
N ×4 at 0.9024 0.3323 0.3851; neighbours 1 N at 1.10 Å
N ×4 at 0.7520 0.7003 0.4407; neighbours 2 Cl at 1.74 Å, 1 Co at 1.89 Å
Cl ×4 at 0.7566 0.5645 0.9755; neighbours 1 N at 1.74 Å, 1 Co at 2.90 Å
Cl ×4 at 0.9508 0.2793 0.1493; neighbours 1 Hg at 2.27 Å
Cl ×4 at 0.5771 0.2055 0.6238; neighbours 1 Co at 2.19 Å, 1 Hg at 3.07 Å
Cl ×4 at 0.6888 0.9436 0.0183; neighbours 1 N at 1.74 Å, 1 Co at 2.88 Å
Cl ×4 at 0.7655 0.9353 0.2308; neighbours 1 N at 1.71 Å, 1 Co at 2.99 Å, 1 Hg at 3.10 Å
Volume 282.9 Å³ per formula unit, formation energy 149 kJ/mol

* * *

## Lowest-energy products of mixtures of solids, 0 K

CoCl2 + Ir: no products of lower energy found
SnCl4 + Th -> Sn + ThCl4   −654 ± 11 kJ/mol
Mg3N2 + NH3 -> 3 MgHN   −63 ± 30 kJ/mol

* * *

## Bond lengths by coordination number

{"bond": "Co–Cl", "neighbours": "4", "average length, median (Å)": "2.27", "average length, middle 80% (Å)": "2.12–2.28", "crystals": "18", "example": "Rb3CoCl5"}
{"bond": "Co–Cl", "neighbours": "6", "average length, median (Å)": "2.44", "average length, middle 80% (Å)": "2.43–2.46", "crystals": "19", "example": "CoAl2Cl8"}

* * *

bond       neighbours  average length, median (Å)  average length, middle 80% (Å)  crystals  example
Co(II)–Cl  4           2.27                        2.26–2.27                       10        Rb2CoCl4
Co(II)–Cl  6           2.44                        2.44–2.46                       13        Li6CoCl8

* * *

## Lowest-energy products of mixtures of solids, 0 K

CoCl2 + FeCl2: no products of lower energy found
4 RuCl3 + 3 Hf ⟶ 4 Ru + 3 HfCl4   -1982 ± 40 kJ/mol
3 CuSe + 2 Ho ⟶ 3 Cu + Ho2Se3   -912 ± 30 kJ/mol
3 GeSe + 2 Ga ⟶ 3 Ge + Ga2Se3   -218 ± 30 kJ/mol
3 PbS + 2 Pu ⟶ 3 Pb + Pu2S3   -762 ± 70 kJ/mol
LaF3 + Rh: no products of lower energy found
3 NiF2 + 17 SnF2 ⟶ 5 Sn3F8 + Ni3Sn2   -37 ± 30 kJ/mol
Lu2Se3 + Pt: no products of lower energy found
PdBr2 + SrBr2: no products of lower energy found
DyCl3 + 3 Na ⟶ Dy + 3 NaCl   -226 ± 13 kJ/mol